Average Li voltages between lowest structures, 0 K (calculated, machine-learned potential, ±0.17 V)

composition without Li,step,Li per unit of it,voltage against Li metal (V)
NiCr3S6O24,LiNiCr3S6O24 to Li2NiCr3S6O24,1 to 2,2.56
RbCu2H3S2O10,RbCu2H3S2O10 to RbLiCu2H3S2O10,0 to 1,2.65
SbS2O8,SbS2O8 to LiSbS2O8,0 to 1,4.43